# Crystal structure (computed, ±0.03 eV/atom)

ReSbO6
Space group P2_1 (No. 4), 16 atoms in the conventional cell
Cell: a = 4.990 Å, b = 7.359 Å, c = 5.224 Å, β = 90.13 °
Re ×2 at 0.9888 0.5320 0.5039
Sb ×2 at 0.5059 0.4915 0.0015
O ×2 at 0.1853 0.5512 0.2124
O ×2 at 0.2948 0.9377 0.6831
O ×2 at 0.2993 0.5526 0.6894
O ×2 at 0.6187 0.7438 0.0263
O ×2 at 0.1729 0.9406 0.2071
O ×2 at 0.1262 0.2508 0.4762
Volume 95.9 Å³ per formula unit, formation energy −1.442 eV/atom

* * *

# Polymorphs of MgRe2Sb2O12 (±11 kJ/mol)

A) Pm, 198.2 Å³ per formula unit, relative energy 1.2 kJ/mol
   Mg: 8 O at 2.00–2.48 Å
   Re: 6 O at 1.82–2.00 Å
   Sb: 6 O at 1.91–2.04 Å
   O: 0 to 2 Re at 1.82–2.00 Å, 0 to 2 Sb at 1.91–2.04 Å, 0 to 1 Mg at 2.00–2.48 Å

B) Pm, 197.2 Å³ per formula unit, relative energy 0.0 kJ/mol
   Mg: 8 O at 2.01–2.42 Å
   Re: 6 O at 1.79–1.97 Å
   Sb: 6 O at 1.90–2.05 Å
   O: 0 to 2 Sb at 1.90–2.05 Å, 0 to 2 Re at 1.79–1.97 Å, 0 to 1 Mg at 2.01–2.42 Å

* * *

# Crystal structures (±0.05 eV/atom)

Sc6ReO12
Space group P-1 (No. 2), 19 atoms in the conventional cell
Cell: a = 6.008 Å, b = 6.045 Å, c = 6.117 Å, α = 99.25 °, β = 99.48 °, γ = 98.39 °
Sc ×2 at 0.3868 0.8512 0.6650; neighbours 7 O at 2.03–2.77 Å
Sc ×2 at 0.8573 0.6775 0.3901; neighbours 7 O at 2.03–2.63 Å
Sc ×2 at 0.6808 0.3949 0.8598; neighbours 7 O at 2.04–2.56 Å
Re ×1 at 0.0000 0.0000 0.0000; neighbours 6 O at 1.86–1.95 Å
O ×2 at 0.1786 0.5823 0.4183; neighbours 4 Sc at 2.04–2.12 Å
O ×2 at 0.5878 0.4154 0.1741; neighbours 4 Sc at 2.03–2.18 Å
O ×2 at 0.4250 0.1785 0.5934; neighbours 4 Sc at 2.03–2.15 Å
O ×2 at 0.6988 0.0323 0.9039; neighbours 1 Re at 1.86 Å, 3 Sc at 2.20–2.77 Å
O ×2 at 0.0863 0.3075 0.9532; neighbours 1 Re at 1.94 Å, 3 Sc at 2.14–2.56 Å
O ×2 at 0.9545 0.0905 0.3080; neighbours 1 Re at 1.95 Å, 3 Sc at 2.16–2.63 Å
Volume 212.9 Å³ per formula unit, formation energy -3.468 eV/atom

HfTiRu2
Space group P4/mmm (No. 123), 4 atoms in the conventional cell
Cell: a = 3.143 Å, c = 6.289 Å
Hf ×1 at 0.0000 0.0000 0.0000; neighbours 8 Ru at 2.76 Å, 4 Hf at 3.14 Å, 2 Ti at 3.14 Å
Ti ×1 at 0.0000 0.0000 0.5000; neighbours 8 Ru at 2.68 Å, 4 Ti at 3.14 Å, 2 Hf at 3.14 Å
Ru ×2 at 0.5000 0.5000 0.2608; neighbours 4 Ti at 2.68 Å, 4 Hf at 2.76 Å, 6 Ru at 3.01–3.28 Å
Volume 62.1 Å³ per formula unit, formation energy -0.773 eV/atom
Same arrangement of atoms: MnIr2Al, MnRh2Ga, MnRh2Al, MgAg2Cd